Relaxed crystal structures (calculated, machine-learned potential, ±0.03 eV/atom)

ZnS
Space group P1 (No. 1), 100 atoms in the conventional cell
Cell: a = 12.540 Å, b = 13.100 Å, c = 13.150 Å, α = 83.50 °, β = 89.23 °, γ = 87.74 °
Zn: neighbours 1 to 5 S at 2.20–2.71 Å, 0 to 1 Zn at 2.39–2.48 Å
S: neighbours 1 to 5 Zn at 2.20–2.71 Å, 0 to 2 S at 2.06–2.11 Å
Volume 42.9 Å³ per formula unit, formation energy -0.561 eV/atom

---

ZnS
Space group P6_3mc (No. 186), 40 atoms in the conventional cell
Cell: a = 3.816 Å, c = 62.343 Å
Zn ×2 at 0.0000 0.0000 0.4000
Zn ×2 at 0.3333 0.6667 0.4500
Zn ×2 at 0.6667 0.3333 0.2000
Zn ×2 at 0.6667 0.3333 0.6500
Zn ×2 at 0.0000 0.0000 0.6000
Zn ×2 at 0.6667 0.3333 0.3500
Zn ×2 at 0.6667 0.3333 0.0500
Zn ×2 at 0.0000 0.0000 0.2500
Zn ×2 at 0.6667 0.3333 0.5000
Zn ×2 at 0.6667 0.3333 0.8000
S ×2 at 0.6667 0.3333 0.2375
S ×2 at 0.6667 0.3333 0.8375
S ×2 at 0.3333 0.6667 0.8875
S ×2 at 0.0000 0.0000 0.7875
S ×2 at 0.6667 0.3333 0.0875
S ×2 at 0.3333 0.6667 0.4874
S ×2 at 0.0000 0.0000 0.1375
S ×2 at 0.6667 0.3333 0.6875
S ×2 at 0.3333 0.6667 0.0375
S ×2 at 0.0000 0.0000 0.9375
Volume 39.3 Å³ per formula unit, formation energy -1.046 eV/atom

---

ZnS
Space group P1 (No. 1), 100 atoms in the conventional cell
Cell: a = 12.829 Å, b = 12.830 Å, c = 13.233 Å, α = 93.20 °, β = 93.02 °, γ = 98.46 °
Zn: neighbours 2 to 4 S at 2.20–2.78 Å, 0 to 1 Zn at 2.32–2.47 Å
S: neighbours 0 to 1 S at 2.09–2.12 Å, 2 to 5 Zn at 2.20–2.78 Å
Volume 42.9 Å³ per formula unit, formation energy -0.680 eV/atom

---

ZnS
Space group Cm (No. 8), 48 atoms in the conventional cell
Cell: a = 6.608 Å, b = 3.815 Å, c = 37.475 Å, β = 93.38 °
Zn ×2 at 0.4363 0.5000 0.1708
Zn ×2 at 0.6089 0.5000 0.6708
Zn ×2 at 0.4676 0.0000 0.7541
Zn ×2 at 0.2412 0.0000 0.0875
Zn ×2 at 0.2996 0.0000 0.2543
Zn ×2 at 0.3262 0.5000 0.8374
Zn ×2 at 0.1621 0.5000 0.3375
Zn ×2 at 0.5247 0.5000 0.4209
Zn ×2 at 0.2488 0.5000 0.5875
Zn ×2 at 0.3873 0.0000 0.5042
Zn ×2 at 0.6858 0.5000 0.9207
Zn ×2 at 0.0462 0.5000 0.0041
S ×2 at 0.2276 0.5000 0.5250
S ×2 at 0.3077 0.5000 0.7750
S ×2 at 0.5025 0.5000 0.3584
S ×2 at 0.2199 0.0000 0.0250
S ×2 at 0.1400 0.5000 0.2751
S ×2 at 0.4148 0.5000 0.1083
S ×2 at 0.6664 0.5000 0.8583
S ×2 at 0.3651 0.0000 0.4417
S ×2 at 0.5890 0.5000 0.6084
S ×2 at 0.2768 0.0000 0.1918
S ×2 at 0.4490 0.0000 0.6917
S ×2 at 0.5261 0.0000 0.9416
Volume 39.3 Å³ per formula unit, formation energy -1.046 eV/atom

---

ZnS
Space group P3m1 (No. 156), 88 atoms in the conventional cell
Cell: a = 3.816 Å, c = 137.114 Å
Zn: neighbours 4 S at 2.34 Å
S: neighbours 4 Zn at 2.34 Å
Volume 39.3 Å³ per formula unit, formation energy -1.046 eV/atom

---

ZnS2
Space group Pa-3 (No. 205), 12 atoms in the conventional cell
Cell: a = 5.925 Å
Zn ×4 at 0.5000 0.5000 0.0000
S ×8 at 0.1011 0.8989 0.3989
Volume 52.0 Å³ per formula unit, formation energy -0.606 eV/atom

---

ZnS
Space group P1 (No. 1), 100 atoms in the conventional cell
Cell: a = 12.876 Å, b = 12.928 Å, c = 13.572 Å, α = 73.32 °, β = 85.30 °, γ = 82.64 °
Zn: neighbours 2 to 5 S at 2.22–2.81 Å, 0 to 2 Zn at 2.41–2.49 Å
S: neighbours 1 to 5 Zn at 2.22–2.81 Å, 0 to 2 S at 2.03–2.13 Å
Volume 42.9 Å³ per formula unit, formation energy -0.582 eV/atom

---

ZnS
Space group P1 (No. 1), 100 atoms in the conventional cell
Cell: a = 12.617 Å, b = 12.933 Å, c = 12.948 Å, α = 93.06 °, β = 90.72 °, γ = 99.89 °
Zn: neighbours 1 to 5 S at 2.21–2.82 Å, 0 to 1 Zn at 2.37–2.47 Å
S: neighbours 2 to 5 Zn at 2.21–2.82 Å, 0 to 1 S at 2.08–2.11 Å
Volume 41.6 Å³ per formula unit, formation energy -0.644 eV/atom